RAu in Pm-3m (No. 221): R = Nd, Gd, Tb, Dy, Ho, Er and Lu (computed, machine-learned potential, ±5 kJ/mol per atom)

| compound | a (Å) | R–Au distance (Å) | formation energy from the elements (kJ/mol) |
| --- | --- | --- | --- |
| NdAu | 3.645 | 3.16 | -145 |
| GdAu | 3.585 | 3.10 | -152 |
| TbAu | 3.562 | 3.08 | -157 |
| DyAu | 3.545 | 3.07 | -161 |
| HoAu | 3.530 | 3.06 | -164 |
| ErAu | 3.516 | 3.05 | -165 |
| LuAu | 3.479 | 3.01 | -168 |

* * *

AAu4 in R-3m (No. 166): A = Mn, Co, Cu and Zn (±0.05 eV/atom)

| compound | a (Å) | c (Å) | volume per formula unit (Å³) | formation energy from the elements (eV/atom) |
| --- | --- | --- | --- | --- |
| MnAu4 | 2.902 | 33.994 | 82.6 | -0.050 |
| CoAu4 | 2.827 | 34.298 | 79.1 | 0.091 |
| CuAu4 | 2.841 | 33.996 | 79.2 | -0.015 |
| ZnAu4 | 2.882 | 33.895 | 81.3 | -0.077 |

* * *

JAu in R-3m (No. 166): J = V, Cr, Fe and Cu (±0.05 eV per atom)

compound,a (Å),c (Å),shortest distance from J (Å),formation energy from the elements (eV per formula unit)
VAu,2.778,13.799,2.78,0.23
CrAu,2.857,13.490,2.79,0.47
FeAu,2.765,13.373,2.74,0.37
CuAu,2.803,12.767,2.67,-0.05

* * *

L2Au in Pnma (No. 62): L = Tb, Dy, Ho, Er, Tm and Lu

compound,a (Å),b (Å),c (Å),L–Au distance (Å),energy of formation (eV per formula unit)
Tb2Au,7.028,4.896,8.927,2.91,-1.81
Dy2Au,6.986,4.868,8.886,2.89,-1.86
Ho2Au,6.967,4.851,8.830,2.88,-1.91
Er2Au,6.951,4.834,8.792,2.86,-1.93
Tm2Au,6.930,4.815,8.770,2.86,-1.94
Lu2Au,6.867,4.792,8.671,2.82,-2.00